Relaxed crystal structures (calculated, ±1.5 kcal/mol per atom)

### NiEu2PtO6
Space group P2_1/c (No. 14), 20 atoms in the conventional cell
Cell: a = 5.329 Å, b = 5.712 Å, c = 9.304 Å, β = 124.90 °
Eu ×4 at 0.7286 0.0740 0.2494; neighbours 9 O at 2.27–3.22 Å
Ni ×2 at 0.5000 0.5000 0.0000; neighbours 6 O at 2.02–2.08 Å
Pt ×2 at 0.0000 0.5000 0.5000; neighbours 6 O at 2.01–2.03 Å
O ×4 at 0.8627 0.4603 0.2505; neighbours 1 Pt at 2.01 Å, 1 Ni at 2.02 Å, 3 Eu at 2.27–3.22 Å
O ×4 at 0.7604 0.8016 0.4440; neighbours 1 Pt at 2.03 Å, 1 Ni at 2.08 Å, 3 Eu at 2.32–2.68 Å
O ×4 at 0.6355 0.3079 0.4457; neighbours 1 Pt at 2.03 Å, 1 Ni at 2.07 Å, 3 Eu at 2.31–2.66 Å
Volume 116.1 Å³ per formula unit, formation energy -514 kcal/mol

### MgEuBiSbO6
Space group F-43m (No. 216), 40 atoms in the conventional cell
Cell: a = 7.872 Å
Eu ×4 at 0.2500 0.2500 0.2500; neighbours 12 O at 2.78 Å
Mg ×4 at 0.0000 0.0000 0.5000; neighbours 6 O at 1.99 Å
Bi ×4 at 0.2500 0.2500 0.7500; neighbours 12 O at 2.78 Å
Sb ×4 at 0.0000 0.0000 0.0000; neighbours 6 O at 1.94 Å
O ×24 at 0.7533 0.0000 0.0000; neighbours 1 Sb at 1.94 Å, 1 Mg at 1.99 Å, 2 Bi at 2.78 Å, 2 Eu at 2.78 Å
Volume 121.9 Å³ per formula unit, formation energy -495 kcal/mol

### Sr2UNi
Space group Fm-3m (No. 225), 16 atoms in the conventional cell
Cell: a = 7.934 Å
Sr ×8 at 0.7500 0.7500 0.2500; neighbours 4 Ni at 3.44 Å, 4 U at 3.44 Å, 6 Sr at 3.97 Å
U ×4 at 0.0000 0.5000 0.0000; neighbours 8 Sr at 3.44 Å, 6 Ni at 3.97 Å
Ni ×4 at 0.0000 0.5000 0.5000; neighbours 8 Sr at 3.44 Å, 6 U at 3.97 Å
Volume 124.8 Å³ per formula unit, formation energy 89 kcal/mol

### BaFe4O7
Space group P6_3/m (No. 176), 24 atoms in the conventional cell
Cell: a = 5.134 Å, c = 13.741 Å
Ba ×2 at 0.3333 0.6667 0.7500; neighbours 9 O at 2.82–2.96 Å
Fe ×4 at 0.0000 0.0000 0.6152; neighbours 4 O at 1.85 Å
Fe ×4 at 0.6667 0.3333 0.5082; neighbours 6 O at 1.98–2.05 Å
O ×2 at 0.0000 0.0000 0.7500; neighbours 2 Fe at 1.85 Å, 3 Ba at 2.96 Å
O ×12 at 0.0094 0.6525 0.5820; neighbours 3 Fe at 1.87–2.05 Å, 1 Ba at 2.82 Å
Volume 156.8 Å³ per formula unit, formation energy -551 kcal/mol